Relaxed crystal structure (computed, from a machine-learned potential, ±0.7 kcal/mol per atom)

### Mg3HfO4
Space group Pm-3m (No. 221), 8 atoms in the conventional cell
Cell: a = 4.367 Å
Hf ×1 at 0.0000 0.0000 0.0000; neighbours 6 O at 2.18 Å
Mg ×3 at 0.0000 0.5000 0.5000; neighbours 6 O at 2.18 Å
O ×3 at 0.5000 0.0000 0.0000; neighbours 4 Mg at 2.18 Å, 2 Hf at 2.18 Å
O ×1 at 0.5000 0.5000 0.5000; neighbours 6 Mg at 2.18 Å
Volume 83.3 Å³ per formula unit, formation energy -473 kcal/mol
Same arrangement of atoms: Mg3NbO4, Sr3CdO4, Ba3CaO4, SrCa3O4

---

Relaxed crystal structures (±0.05 eV per atom)

BiClO
Space group P4/nmm (No. 129), 6 atoms in the conventional cell, origin choice 2
Cell: a = 3.871 Å, c = 7.294 Å
Bi ×2 at 0.2500 0.2500 0.8286; neighbours 4 O at 2.30 Å, 4 Cl at 3.04 Å
Cl ×2 at 0.7500 0.7500 0.6485; neighbours 4 Bi at 3.04 Å
O ×2 at 0.2500 0.7500 0.0000; neighbours 4 Bi at 2.30 Å
Volume 54.6 Å³ per formula unit, formation energy -3.88 eV per formula unit

---

YMn3F15
Space group Pm (No. 6), 38 atoms in the conventional cell
Cell: a = 4.282 Å, b = 13.021 Å, c = 8.964 Å, β = 94.07 °
Y ×1 at 0.3564 0.5000 0.3347; neighbours 9 F at 2.07–3.07 Å
Y ×1 at 0.6586 0.0000 0.6693; neighbours 7 F at 2.08–2.35 Å
Mn ×2 at 0.9877 0.2535 0.5030; neighbours 6 F at 1.77–1.87 Å
Mn ×2 at 0.0071 0.2560 0.8298; neighbours 6 F at 1.70–1.90 Å
Mn ×2 at 0.0090 0.2467 0.1650; neighbours 6 F at 1.71–2.19 Å
F ×1 at 0.6680 0.5000 0.5215; neighbours 1 Y at 2.07 Å
F ×1 at 0.6821 0.5000 0.7513
F ×1 at 0.8293 0.5000 0.2518; neighbours 2 Y at 2.21–2.33 Å
F ×1 at 0.3294 0.0000 0.4868; neighbours 1 Y at 2.08 Å
F ×1 at 0.1882 0.0000 0.7534; neighbours 2 Y at 2.20–2.34 Å
F ×1 at 0.3215 0.0000 0.2598
F ×2 at 0.2072 0.1975 0.3600; neighbours 2 Mn at 1.80–1.99 Å
F ×2 at 0.2314 0.2048 0.6695; neighbours 2 Mn at 1.87–1.90 Å
F ×2 at 0.2347 0.1959 0.9791; neighbours 2 Mn at 1.78–2.09 Å
F ×2 at 0.7744 0.3075 0.6579; neighbours 2 Mn at 1.85–1.90 Å
F ×2 at 0.7897 0.3073 0.9775; neighbours 2 Mn at 1.80–2.03 Å
F ×2 at 0.7453 0.3017 0.3501; neighbours 2 Mn at 1.77–2.19 Å, 1 Y at 3.07 Å
F ×2 at 0.7665 0.8612 0.5139; neighbours 1 Mn at 1.77 Å, 1 Y at 2.35 Å
F ×2 at 0.7520 0.8572 0.8134; neighbours 1 Mn at 1.83 Å, 1 Y at 2.28 Å
F ×2 at 0.7548 0.8550 0.1533; neighbours 1 Mn at 1.71 Å
F ×2 at 0.2164 0.6334 0.4962; neighbours 1 Mn at 1.77 Å, 1 Y at 2.37 Å
F ×2 at 0.2400 0.6378 0.8337; neighbours 1 Mn at 1.70 Å
F ×2 at 0.2669 0.6403 0.1832; neighbours 1 Mn at 1.84 Å, 1 Y at 2.29 Å
Volume 249.3 Å³ per formula unit, formation energy -48.64 eV per formula unit

---

PrHSe
Space group P6_3/mmc (No. 194), 6 atoms in the conventional cell
Cell: a = 3.990 Å, c = 7.853 Å
Pr ×2 at 0.3333 0.6667 0.2500; neighbours 3 H at 2.30 Å, 6 Se at 3.03 Å
H ×2 at 0.3333 0.6667 0.7500; neighbours 3 Pr at 2.30 Å
Se ×2 at 0.0000 0.0000 0.0000; neighbours 6 Pr at 3.03 Å
Volume 54.1 Å³ per formula unit, formation energy -5.02 eV per formula unit